MgLa2O4 polymorphs (computed, ±1.1 kcal/mol)

1) Cmce, 94.5 Å³ per formula unit, energy above the lowest 0.0 kcal/mol
   La: 9 O at 2.34–3.14 Å
   Mg: 6 O at 1.95–2.23 Å
   O: 2 Mg at 1.95 Å, 4 La at 2.52–2.66 Å
   O: 1 Mg at 2.23 Å, 5 La at 2.34–3.14 Å

2) I4/mmm, 93.5 Å³ per formula unit, energy above the lowest 0.7 kcal/mol
   La: 9 O at 2.34–2.78 Å
   Mg: 6 O at 1.93–2.22 Å
   O: 2 Mg at 1.93 Å, 4 La at 2.58 Å
   O: 1 Mg at 2.22 Å, 5 La at 2.34–2.78 Å

* * *

MgLa2S4 polymorphs

a) Pnma, 194.9 Å³ per formula unit, relative energy 3.2 kcal/mol; a = 14.032 Å, b = 8.354 Å, c = 6.652 Å
   La: 6 S at 2.85–2.94 Å
   Mg: 4 S at 2.39–2.47 Å
   S: 1 Mg at 2.39–2.47 Å, 3 La at 2.85–2.94 Å
b) Pca2_1, 168.9 Å³ per formula unit, relative energy 0.0 kcal/mol; a = 13.166 Å, b = 7.910 Å, c = 12.973 Å
   La: 6 to 7 S at 2.79–3.15 Å
   Mg: 6 S at 2.50–2.96 Å
   S: 1 to 2 Mg at 2.50–2.96 Å, 3 to 4 La at 2.79–3.15 Å
c) Fd-3m, 193.6 Å³ per formula unit, relative energy 13.3 kcal/mol; a = 11.571 Å
   La: 6 S at 2.88 Å
   Mg: 4 S at 2.53 Å
   S: 1 Mg at 2.53 Å, 3 La at 2.88 Å
d) I-42d, 156.1 Å³ per formula unit, relative energy 2.4 kcal/mol; a = 8.366 Å, c = 8.919 Å
   La: 8 S at 2.81–3.19 Å
   Mg: 4 S at 2.63 Å
   S: 1 Mg at 2.63 Å, 4 La at 2.81–3.19 Å

* * *

MgLa2V2O8 polymorphs (±8 kJ/mol)

A) C2, 186.5 Å³ per formula unit, relative energy 2.4 kJ/mol
   La: 8 O at 2.39–2.69 Å
   Mg: 6 O at 1.98–2.30 Å
   V: 4 O at 1.72–1.86 Å
   O: 1 V at 1.72–1.86 Å, 2 La at 2.39–2.69 Å, 0 to 1 Mg at 1.98–2.30 Å
B) C2, 191.2 Å³ per formula unit, relative energy 0.0 kJ/mol
   La: 8 O at 2.40–2.63 Å
   Mg: 4 O at 1.96 Å
   V: 4 O at 1.73–1.88 Å
   O: 1 V at 1.73–1.88 Å, 2 La at 2.40–2.63 Å, 0 to 1 Mg at 1.96 Å

* * *

MgLa3Ti2N3O4 polymorphs (±7 meV/atom)

A) Pmm2, 173.9 Å³ per formula unit, energy above the lowest 0 meV/atom; a = 3.959 Å, b = 3.962 Å, c = 11.088 Å
   La: 2 to 8 N at 2.56–2.94 Å, 4 to 6 O at 2.57–2.93 Å
   Mg: 4 O at 1.98 Å
   Ti: 3 N at 1.89–2.00 Å, 2 O at 1.99 Å
   N: 2 Ti at 1.89–2.00 Å, 4 La at 2.56–2.94 Å
   O: 0 to 2 Mg at 1.98 Å, 4 La at 2.57–2.93 Å, 0 to 2 Ti at 1.99 Å
B) Imm2, 202.7 Å³ per formula unit, energy above the lowest 127 meV/atom; a = 3.933 Å, b = 18.160 Å, c = 5.675 Å
   La: 2 to 4 N at 2.48–3.20 Å, 0 to 4 O at 2.38–2.48 Å
   Mg: 2 O at 2.01 Å, 2 N at 2.05 Å
   Ti: 2 N at 1.81–2.09 Å, 3 O at 1.99–2.03 Å
   N: 0 to 2 Mg at 2.05 Å, 1 to 2 Ti at 1.81–2.09 Å, 2 to 3 La at 2.48–3.20 Å
   O: 0 to 1 Mg at 2.01 Å, 1 to 2 Ti at 1.99–2.03 Å, 1 to 3 La at 2.38–2.48 Å

* * *

MgLa4FeO8 polymorphs

a) C2/m, 189.9 Å³ per formula unit, relative energy 0 meV/atom
   La: 9 O at 2.31–2.80 Å
   La: 9 O at 2.34–2.80 Å
   Mg: 6 O at 1.91–2.23 Å
   Fe: 6 O at 1.93–2.27 Å
   O: 1 Mg at 1.91 Å, 1 Fe at 2.00 Å, 4 La at 2.58 Å
   O: 1 Mg at 1.92 Å, 1 Fe at 1.93 Å, 4 La at 2.61 Å
   O: 1 Mg at 2.23 Å, 5 La at 2.34–2.80 Å
   O: 1 Fe at 2.27 Å, 5 La at 2.31–2.80 Å
b) P-1, 228.7 Å³ per formula unit, relative energy 199 meV/atom
   La: 7 O at 2.22–3.37 Å
   La: 7 O at 2.24–2.81 Å
   Mg: 4 O at 1.99–2.02 Å
   Fe: 4 O at 1.89 Å
   O: 1 Fe at 1.89 Å, 1 Mg at 2.02 Å, 3 La at 2.55–2.81 Å
   O: 1 Fe at 1.90 Å, 1 Mg at 1.99 Å, 3 La at 2.56–2.86 Å
   O: 3 La at 2.22 Å
   O: 5 La at 2.38–3.37 Å

* * *

MgLa4Ga2Fe2O12 polymorphs (±3 kcal/mol)

A) P1, 294.6 Å³ per formula unit, relative energy 0.0 kcal/mol
   La: 8 to 10 O at 2.25–3.38 Å
   Mg: 4 O at 1.92–1.96 Å
   Ga: 4 to 6 O at 1.80–2.24 Å
   Fe: 4 to 6 O at 1.87–2.39 Å
   O: 0 to 1 Ga at 1.80–2.24 Å, 1 to 4 La at 2.25–3.38 Å, 0 to 1 Mg at 1.92–1.96 Å, 0 to 1 Fe at 1.87–2.39 Å
B) P1, 273.0 Å³ per formula unit, relative energy 7.8 kcal/mol
   La: 8 to 9 O at 2.37–3.41 Å
   Mg: 4 O at 1.90–2.04 Å
   Ga: 5 to 6 O at 1.93–2.17 Å
   Fe: 3 to 5 O at 1.86–2.48 Å
   O: 0 to 1 Fe at 1.86–2.48 Å, 0 to 1 Ga at 1.93–2.17 Å, 2 to 3 La at 2.37–3.41 Å, 0 to 1 Mg at 1.90–2.04 Å
C) P1, 277.0 Å³ per formula unit, relative energy 14.4 kcal/mol
   La: 8 to 9 O at 2.34–3.38 Å
   Mg: 4 O at 1.87–1.93 Å
   Ga: 4 to 5 O at 1.82–2.05 Å
   Fe: 4 to 6 O at 1.91–2.46 Å
   O: 0 to 1 Mg at 1.87–1.93 Å, 0 to 1 Ga at 1.82–2.05 Å, 2 to 3 La at 2.34–3.38 Å, 0 to 1 Fe at 1.91–2.46 Å
D) P1, 281.3 Å³ per formula unit, relative energy 7.7 kcal/mol
   La: 8 to 9 O at 2.35–3.38 Å
   Mg: 4 O at 1.87–1.94 Å
   Ga: 4 to 5 O at 1.82–2.04 Å
   Fe: 5 to 6 O at 1.96–2.42 Å
   O: 0 to 1 Mg at 1.87–1.94 Å, 0 to 1 Fe at 1.96–2.42 Å, 2 to 3 La at 2.35–3.38 Å, 0 to 1 Ga at 1.82–2.04 Å